## Median bond lengths in relaxed crystals (calculated, from a machine-learned potential)

bond      neighbours  average length, median (Å)  average length, middle 80% (Å)  crystals  example
Pd(IV)–O  6           2.01                        1.96–2.08                       9         SrPdO3


| bond | neighbours | average length, median (Å) | average length, middle 80% (Å) | crystals | example |
| --- | --- | --- | --- | --- | --- |
| Pt–N | 2 | 1.91 | 1.82–2.04 | 7 | KPtN |
| Pt–N | 3 | 1.95 | 1.92–2.03 | 4 | PtN4SO4 |
| Pt–N | 4 | 2.04 | 1.95–2.07 | 31 | NiPtH20C4N4O12 |


- Pt(IV)–N: neighbours 4, average length, median 2.06 Å, average length, middle 80% 2.03–2.13 Å, crystals 4, example Sr7PtN6


bond,neighbours,"average length, median (Å)","average length, middle 80% (Å)",crystals,example
V(IV)–N,4,1.85,1.83–1.88,8,Ba4VN4


Fe(I)–N: neighbours 2; average length, median 1.86 Å; average length, middle 80% 1.84–1.87 Å; crystals 5; example Ca5Fe2N4.


| bond | neighbours | average length, median (Å) | average length, middle 80% (Å) | crystals | example |
| --- | --- | --- | --- | --- | --- |
| Pr–I | 4 | 3.29 | 3.26–3.34 | 12 | Pr4RuI5 |
| Pr–I | 5 | 3.27 | 3.22–3.33 | 17 | Cs2Pr10Os2I17 |
| Pr–I | 6 | 3.06 | 3.06–3.15 | 20 | K3PrI6 |
| Pr–I | 7 | 3.20 | 3.15–3.23 | 4 | PrI6 |